## Relaxed crystal structures (calculated, from a machine-learned potential, ±0.05 eV/atom)

### AgTe3I
Space group Pmna (No. 53), 20 atoms in the conventional cell
Cell: a = 16.191 Å, b = 4.672 Å, c = 8.752 Å
Ag ×4; neighbours 2 Te at 2.78 Å, 2 I at 2.86 Å
Te ×4; neighbours 2 Te at 2.74 Å
Te ×8; neighbours 2 Te at 2.74–2.77 Å, 1 Ag at 2.78 Å
I ×4; neighbours 2 Ag at 2.86 Å
Volume 165.5 Å³ per formula unit, formation energy -0.135 eV/atom

---

### TlAgI2
Space group I4/mcm (No. 140), 16 atoms in the conventional cell
Cell: a = 8.222 Å, c = 7.599 Å
Tl ×4; neighbours 8 I at 3.56 Å
Ag ×4; neighbours 4 I at 2.85 Å
I ×8; neighbours 2 Ag at 2.85 Å, 4 Tl at 3.56 Å
Volume 128.4 Å³ per formula unit, formation energy -0.505 eV/atom

---

### Ag2ZnI4
Space group Pmn2_1 (No. 31), 14 atoms in the conventional cell
Cell: a = 8.810 Å, b = 7.584 Å, c = 7.200 Å
Zn ×2; neighbours 4 I at 2.61 Å
Ag ×4; neighbours 4 I at 2.81 Å
I ×2; neighbours 1 Zn at 2.63 Å, 2 Ag at 2.81 Å
I ×2; neighbours 1 Zn at 2.61 Å, 2 Ag at 2.82 Å
I ×4; neighbours 1 Zn at 2.62 Å, 2 Ag at 2.81 Å
Volume 240.6 Å³ per formula unit, formation energy -0.510 eV/atom

---

### Ag3In
Space group Pm-3m (No. 221), 4 atoms in the conventional cell
Cell: a = 4.135 Å
In ×1; neighbours 12 Ag at 2.92 Å
Ag ×3; neighbours 4 In at 2.92 Å, 8 Ag at 2.92 Å
Volume 70.7 Å³ per formula unit, formation energy -0.084 eV/atom
Same arrangement of atoms: Tl3In, Nb3Cr, Fe3Ga, Na3Ca

---

### AgIn2
Space group I4/mcm (No. 140), 12 atoms in the conventional cell
Cell: a = 7.250 Å, c = 5.332 Å
In ×8; neighbours 2 Ag at 2.77 Å, 7 In at 3.05–3.43 Å
Ag ×4; neighbours 2 Ag at 2.67 Å, 4 In at 2.77 Å
Volume 70.1 Å³ per formula unit, formation energy 0.078 eV/atom
Same arrangement of atoms: AuTl2, PtTl2, CuIn2

---

### AgIn3
Space group I4/mmm (No. 139), 8 atoms in the conventional cell
Cell: a = 4.480 Å, c = 8.956 Å
In ×4; neighbours 4 Ag at 3.17 Å, 8 In at 3.17 Å
In ×2; neighbours 8 In at 3.17 Å, 4 Ag at 3.17 Å
Ag ×2; neighbours 12 In at 3.17 Å
Volume 89.9 Å³ per formula unit, formation energy 0.028 eV/atom
Same arrangement of atoms: Ba3Nd, Fe3Au, Pm3Y, RuAu3

---

## Relaxed crystal structures (±1.2 kcal/mol per atom)

AgIn3
Space group P6_3/mmc (No. 194), 8 atoms in the conventional cell
Cell: a = 6.339 Å, c = 5.251 Å
In ×6 at 0.3400 0.1700 0.7500
Ag ×2 at 0.6667 0.3333 0.2500
Volume 91.4 Å³ per formula unit, formation energy 4 kcal/mol
Same arrangement of atoms: Ho3Sc, Ni3Te, TcRu3, Yb3Ho

---

Ag9In4
Space group P-43m (No. 215), 52 atoms in the conventional cell
Cell: a = 9.801 Å
In ×12 at 0.1895 0.1895 0.5331
In ×4 at 0.1231 0.8769 0.8769
Ag ×12 at 0.6818 0.6818 0.0281
Ag ×6 at 0.5000 0.5000 0.1448
Ag ×4 at 0.6050 0.6050 0.6050
Ag ×4 at 0.8303 0.8303 0.8303
Ag ×4 at 0.3247 0.3247 0.3247
Ag ×6 at 0.0000 0.0000 0.3561
Volume 235.4 Å³ per formula unit, formation energy -28 kcal/mol
Same arrangement of atoms: Cu9Al4

---

AgIn
Space group Pm-3m (No. 221), 2 atoms in the conventional cell
Cell: a = 3.415 Å
In ×1 at 0.5000 0.5000 0.5000
Ag ×1 at 0.0000 0.0000 0.0000
Volume 39.8 Å³ per formula unit, formation energy 1 kcal/mol
Same arrangement of atoms: FeAl, VTc, HfPt, TiFe